Crystal structures of Li2MgCr3S6O24 (computed, machine-learned potential, ±7 meV/atom)

a) P1, 439.3 Å³ per formula unit, energy above the lowest 0 meV/atom; a = 8.164 Å, b = 8.263 Å, c = 8.785 Å, α = 117.5 °, β = 90.2 °, γ = 119.1 °
   Li: 4 O at 1.90–2.05 Å
   Mg: 6 O at 1.97–2.17 Å
   Cr: 6 O at 1.94–2.32 Å
   S: 4 O at 1.44–1.51 Å
   O: 1 S at 1.44–1.51 Å, 0 to 1 Li at 1.90–2.05 Å, 0 to 1 Cr at 1.94–2.32 Å, 0 to 1 Mg at 1.97–2.17 Å
b) P1, 439.9 Å³ per formula unit, energy above the lowest 2 meV/atom; a = 8.213 Å, b = 8.238 Å, c = 8.786 Å, α = 62.5 °, β = 89.7 °, γ = 60.5 °
   Li: 4 O at 1.88–2.01 Å
   Mg: 6 O at 1.97–2.16 Å
   Cr: 6 O at 1.94–2.27 Å
   S: 4 O at 1.44–1.51 Å
   O: 1 S at 1.44–1.51 Å, 0 to 1 Li at 1.88–2.01 Å, 0 to 1 Mg at 1.97–2.16 Å, 0 to 1 Cr at 1.94–2.27 Å
c) P1, 503.7 Å³ per formula unit, energy above the lowest 804 meV/atom; a = 8.159 Å, b = 8.280 Å, c = 8.639 Å, α = 98.8 °, β = 103.6 °, γ = 112.7 °
   Li: 4 O at 1.90–2.11 Å
   Mg: 6 O at 2.00–2.24 Å
   Cr: 4 to 6 O at 1.65–2.24 Å, 0 to 1 S at 2.30 Å
   S: 2 to 3 O at 1.45–1.84 Å, 0 to 1 Cr at 2.30 Å
   O: 0 to 1 O at 1.21–1.47 Å, 0 to 2 Cr at 1.65–2.24 Å, 0 to 1 Mg at 2.00–2.24 Å, 0 to 1 S at 1.45–1.84 Å, 0 to 2 Li at 1.90–2.11 Å


Crystal structures of Li2MgGe

a) F-43m, 65.4 Å³ per formula unit, relative energy 0 meV/atom
   Li: 4 Mg at 2.77 Å, 4 Li at 2.77 Å
   Li: 4 Ge at 2.77 Å, 4 Li at 2.77 Å, 6 Mg at 3.20 Å
   Mg: 10 Li at 2.77–3.20 Å, 4 Ge at 2.77 Å
   Ge: 4 Li at 2.77 Å, 4 Mg at 2.77 Å
b) Fm-3m, 62.1 Å³ per formula unit, relative energy 73 meV/atom
   Li: 4 Ge at 2.72 Å, 4 Mg at 2.72 Å, 6 Li at 3.14 Å
   Mg: 8 Li at 2.72 Å, 6 Ge at 3.14 Å
   Ge: 8 Li at 2.72 Å, 6 Mg at 3.14 Å


Crystal structures of Li2MgGeO4 (±5 kJ/mol)

A) Pna2_1, 87.9 Å³ per formula unit, relative energy 4.5 kJ/mol; a = 10.872 Å, b = 5.084 Å, c = 6.364 Å
   Li (0.577, 0.802, 0.253): 4 O at 1.93–2.05 Å
   Li (0.837, 0.686, 0.002): 4 O at 1.93–2.00 Å
   Mg (0.332, 0.816, 0.496): 4 O at 1.94–1.98 Å
   Ge (0.415, 0.317, 0.250): 4 O at 1.74–1.76 Å
   O (0.412, 0.662, 0.253): 1 Ge at 1.75 Å, 2 Li at 1.93–1.95 Å, 1 Mg at 1.94 Å
   O (0.337, 0.204, 0.474): 1 Ge at 1.76 Å, 1 Mg at 1.98 Å, 2 Li at 1.99–2.01 Å
   O (0.838, 0.294, 0.025): 1 Ge at 1.75 Å, 1 Mg at 1.94 Å, 2 Li at 1.97–2.00 Å
   O (0.567, 0.205, 0.247): 1 Ge at 1.74 Å, 2 Li at 1.93–2.05 Å, 1 Mg at 1.94 Å

B) Pmn2_1, 84.9 Å³ per formula unit, relative energy 0.0 kJ/mol; a = 6.285 Å, b = 5.444 Å, c = 4.962 Å
   Li (0.249, 0.333, 0.500): 4 O at 1.94–1.98 Å
   Mg (0.500, 0.831, 0.499): 4 O at 1.96 Å
   Ge (0.500, 0.174, 0.007): 4 O at 1.75 Å
   O (0.500, 0.867, 0.895): 1 Ge at 1.76 Å, 1 Mg at 1.97 Å, 2 Li at 1.98 Å
   O (0.270, 0.324, 0.895): 1 Ge at 1.75 Å, 2 Li at 1.94–1.97 Å, 1 Mg at 1.96 Å
   O (0.500, 0.169, 0.361): 1 Ge at 1.75 Å, 2 Li at 1.94 Å, 1 Mg at 1.96 Å


Crystal structures of Li2MgMn3O8 (±7 meV/atom)

A) R-3m, 135.7 Å³ per formula unit, energy above the lowest 21 meV/atom
   Li: 4 O at 1.90–2.12 Å
   Mg: 6 O at 2.04 Å
   Mn: 6 O at 1.89–1.94 Å
   O: 3 Mn at 1.94 Å, 1 Li at 2.12 Å
   O: 2 Mn at 1.89 Å, 1 Li at 1.90 Å, 1 Mg at 2.04 Å

B) P4_332, 135.2 Å³ per formula unit, energy above the lowest 0 meV/atom
   Li: 4 O at 1.93–1.95 Å
   Mg: 6 O at 2.06 Å
   Mn: 6 O at 1.87–1.93 Å
   O: 2 Mn at 1.87–1.90 Å, 1 Li at 1.95 Å, 1 Mg at 2.06 Å
   O: 3 Mn at 1.93 Å, 1 Li at 1.93 Å


Crystal structures of Li2MgPb (±3 kJ/mol)

A) F-43m, 78.4 Å³ per formula unit, relative energy 0.0 kJ/mol
   Li: 4 Li at 2.94 Å, 4 Mg at 2.94 Å, 6 Pb at 3.40 Å
   Li: 4 Pb at 2.94 Å, 4 Li at 2.94 Å
   Mg: 4 Li at 2.94 Å, 4 Pb at 2.94 Å
   Pb: 10 Li at 2.94–3.40 Å, 4 Mg at 2.94 Å
B) Fm-3m, 74.8 Å³ per formula unit, relative energy 10.5 kJ/mol
   Li: 4 Pb at 2.90 Å, 4 Mg at 2.90 Å
   Mg: 8 Li at 2.90 Å, 6 Pb at 3.34 Å
   Pb: 8 Li at 2.90 Å, 6 Mg at 3.34 Å


Crystal structures of Li2MgSiO4 (±5 kJ/mol)

a) P2_1/c, 82.6 Å³ per formula unit, energy above the lowest 0.0 kJ/mol; a = 4.969 Å, b = 10.639 Å, c = 7.948 Å, β = 128.2 °
   Li (0.812, 0.838, 0.003): 4 O at 1.92–1.99 Å
   Li (0.966, 0.926, 0.763): 4 O at 1.91–2.06 Å
   Mg (0.309, 0.835, 0.500): 4 O at 1.93–1.98 Å
   Si (0.436, 0.087, 0.749): 4 O at 1.62 Å
   O (0.754, 0.161, 0.961): 1 Si at 1.63 Å, 1 Mg at 1.94 Å, 2 Li at 1.96–1.99 Å
   O (0.895, 0.590, 0.753): 1 Si at 1.63 Å, 2 Li at 1.91 Å, 1 Mg at 1.93 Å
   O (0.671, 0.841, 0.466): 1 Si at 1.64 Å, 1 Mg at 1.98 Å, 2 Li at 1.98–2.06 Å
   O (0.457, 0.442, 0.749): 1 Si at 1.62 Å, 2 Li at 1.93–2.05 Å, 1 Mg at 1.94 Å
b) Pna2_1, 82.6 Å³ per formula unit, energy above the lowest 0.5 kJ/mol; a = 10.639 Å, b = 4.973 Å, c = 6.247 Å
   Li (0.339, 0.191, 0.002): 4 O at 1.93–1.99 Å
   Li (0.075, 0.295, 0.254): 4 O at 1.91–2.06 Å
   Mg (0.666, 0.809, 1.000): 4 O at 1.93–1.98 Å
   Si (0.086, 0.187, 0.751): 4 O at 1.62 Å
   O (0.442, 0.207, 0.749): 1 Si at 1.62 Å, 2 Li at 1.93–2.06 Å, 1 Mg at 1.94 Å
   O (0.160, 0.293, 0.537): 1 Si at 1.64 Å, 1 Mg at 1.93 Å, 2 Li at 1.99 Å
   O (0.840, 0.704, 0.465): 1 Si at 1.64 Å, 1 Mg at 1.98 Å, 2 Li at 1.99–2.02 Å
   O (0.090, 0.859, 0.753): 1 Si at 1.63 Å, 2 Li at 1.91 Å, 1 Mg at 1.93 Å